Relaxed crystal structure (calculated, ±0.03 eV/atom)

### Li9Co5Mn2O16
Space group P1 (No. 1), 32 atoms in the conventional cell
Cell: a = 2.825 Å, b = 9.799 Å, c = 9.940 Å, α = 108.77 °, β = 90.42 °, γ = 90.72 °
Li ×1; neighbours 6 O at 1.95–2.38 Å
Li ×1; neighbours 6 O at 1.89–2.23 Å
Li ×1; neighbours 6 O at 2.00–2.23 Å
Li ×1; neighbours 6 O at 1.93–2.19 Å
Li ×1; neighbours 6 O at 1.99–2.16 Å
Li ×1; neighbours 6 O at 1.87–2.38 Å
Li ×1; neighbours 6 O at 1.90–2.28 Å
Li ×1; neighbours 6 O at 1.99–2.30 Å
Li ×1; neighbours 6 O at 2.02–2.06 Å
Mn ×1; neighbours 6 O at 1.86–2.16 Å
Mn ×1; neighbours 6 O at 1.89–1.92 Å
Co ×1; neighbours 6 O at 1.87–1.94 Å
Co ×1; neighbours 6 O at 1.91–1.92 Å
Co ×1; neighbours 6 O at 1.82–1.98 Å
Co ×1; neighbours 6 O at 1.82–1.98 Å
Co ×1; neighbours 6 O at 1.90–1.94 Å
O ×1; neighbours 2 Mn at 1.86–2.09 Å, 1 Co at 1.94 Å, 3 Li at 2.09–2.20 Å
O ×1; neighbours 1 Co at 1.82 Å, 5 Li at 1.89–2.06 Å
O ×1; neighbours 1 Mn at 1.89 Å, 2 Co at 1.94 Å, 3 Li at 2.14–2.23 Å
O ×1; neighbours 3 Co at 1.87–1.91 Å, 3 Li at 2.12–2.38 Å
O ×1; neighbours 3 Co at 1.91–1.94 Å, 3 Li at 2.04–2.06 Å
O ×1; neighbours 3 Mn at 1.91–2.03 Å, 3 Li at 2.13–2.38 Å
O ×1; neighbours 3 Co at 1.92–1.98 Å, 3 Li at 1.99–2.07 Å
O ×1; neighbours 2 Co at 1.89 Å, 4 Li at 1.90–2.05 Å
O ×1; neighbours 2 Co at 1.89 Å, 4 Li at 1.93–2.06 Å
O ×1; neighbours 2 Mn at 1.91 Å, 1 Co at 1.94 Å, 3 Li at 2.15–2.23 Å
O ×1; neighbours 3 Co at 1.91–1.95 Å, 3 Li at 2.01–2.05 Å
O ×1; neighbours 3 Co at 1.92–1.98 Å, 3 Li at 2.00–2.10 Å
O ×1; neighbours 3 Mn at 1.90–2.16 Å, 3 Li at 2.07–2.22 Å
O ×1; neighbours 1 Co at 1.82 Å, 5 Li at 1.87–2.05 Å
O ×1; neighbours 2 Co at 1.93 Å, 1 Mn at 1.93 Å, 3 Li at 2.10–2.28 Å
O ×1; neighbours 3 Co at 1.90 Å, 3 Li at 2.15–2.30 Å
Volume 260.5 Å³ per formula unit, formation energy -1.837 eV/atom